## Polymorphs of SrHgO2 (calculated, machine-learned potential, ±3 kJ/mol)

1) R-3m, 79.7 Å³ per formula unit, relative energy 0.0 kJ/mol; a = 3.816 Å, c = 18.959 Å
   Sr (0.333, 0.667, 0.167): 6 O at 2.51 Å
   Hg (0.667, 0.333, 0.333): 2 O at 1.95 Å
   O (0.667, 0.333, 0.230): 1 Hg at 1.95 Å, 3 Sr at 2.51 Å
2) P3_221, 79.7 Å³ per formula unit, relative energy 0.0 kJ/mol; a = 3.815 Å, c = 18.967 Å
   Sr (0.329, 0.000, 0.667): 6 O at 2.51 Å
   Hg (0.665, 0.665, 0.500): 2 O at 1.95 Å
   O (0.667, 0.663, 0.397): 1 Hg at 1.95 Å, 3 Sr at 2.51 Å

---

## Lowest-energy products of mixtures of solids, 0 K

HgTe + Er2Te3: no products of lower energy found

Bi2S3 + PdS2: no products of lower energy found

Hf3N4 + CeN: no products of lower energy found

WCl6 + RuCl3: no products of lower energy found

TiBr4 + Bi -> BiBr + TiBr3
Formation energies (eV): TiBr4 -6.28; Bi 0.00; BiBr -0.94; TiBr3 -5.60.
ΔE = 1×(-0.94) + 1×(-5.60) − 1×(-6.28) − 1×(0.00) = -0.26 ± 0.12 eV

RuF4 + NiF2: no products of lower energy found

RbF + Xe: no products of lower energy found

LiCl + V: no products of lower energy found

---

3 HgTe + 2 Cr -> 3 Hg + Cr2Te3   -0.55 ± 0.3 eV
3 TlCl3 + 2 Re -> 2 ReCl3 + 3 TlCl   -2.62 ± 0.3 eV

---

HgTe + 2 Na = Hg + Na2Te   -2.93 ± 0.15 eV
FeS + CaS: no products of lower energy found
Er2Te3 + CaTe: no products of lower energy found
MoF6 + 2 Sc = Mo + 2 ScF3   -17.42 ± 0.18 eV
Dy2O3 + Au2O3: no products of lower energy found
PrCl3 + Nb: no products of lower energy found